Relaxed crystal structure (calculated, from a machine-learned potential, ±3 kJ/mol per atom)

NiV2Se4
Space group C2/m (No. 12), 14 atoms in the conventional cell
Cell: a = 12.825 Å, b = 3.400 Å, c = 6.129 Å, β = 116.42 °
V ×4 at 0.7565 0.5000 0.8100; neighbours 6 Se at 2.43–2.65 Å
Ni ×2 at 0.5000 0.5000 0.5000; neighbours 6 Se at 2.45–2.50 Å
Se ×4 at 0.8619 0.5000 0.5229; neighbours 2 Ni at 2.50 Å, 3 V at 2.57–2.65 Å
Se ×4 at 0.6046 0.5000 0.9457; neighbours 3 V at 2.43 Å, 1 Ni at 2.45 Å
Volume 119.7 Å³ per formula unit, formation energy -516 kJ/mol